Crystal structures (computed, from a machine-learned potential, ±5 kJ/mol per atom)

### Ho4PtGa12
Space group Im-3m (No. 229), 34 atoms in the conventional cell
Cell: a = 8.500 Å
Ho ×8 at 0.2500 0.2500 0.2500; neighbours 12 Ga at 3.01–3.03 Å, 2 Pt at 3.68 Å, 6 Ho at 4.25 Å
Ga ×12 at 0.2963 0.0000 0.0000; neighbours 1 Pt at 2.52 Å, 4 Ga at 2.74 Å, 4 Ho at 3.03 Å
Ga ×12 at 0.2500 0.0000 0.5000; neighbours 8 Ga at 2.74–3.01 Å, 4 Ho at 3.01 Å
Pt ×2 at 0.5000 0.5000 0.5000; neighbours 6 Ga at 2.52 Å, 8 Ho at 3.68 Å
Volume 307.1 Å³ per formula unit, formation energy -1182 kJ/mol
Same arrangement of atoms: Ho4NiGa12, Gd4PdGa12, U4RhGa12, Er4PdGa12

### K2SO4
Space group C2/m (No. 12), 28 atoms in the conventional cell
Cell: a = 11.949 Å, b = 5.642 Å, c = 6.934 Å, β = 92.37 °
K ×2 at 0.0000 0.0000 0.5000; neighbours 8 O at 2.79–2.86 Å
K ×4 at 0.7972 0.5000 0.1542; neighbours 10 O at 2.81–3.37 Å
K ×2 at 0.5000 0.5000 0.0000; neighbours 6 O at 2.47–2.60 Å
S ×4 at 0.6382 0.0000 0.3505; neighbours 3 O at 1.49–1.63 Å
O ×8 at 0.8889 0.2864 0.7689; neighbours 1 S at 1.49 Å, 4 K at 2.60–3.17 Å
O ×4 at 0.8311 0.0000 0.1948; neighbours 1 O at 1.48 Å, 5 K at 2.47–2.86 Å
O ×4 at 0.7260 0.5000 0.6201; neighbours 1 O at 1.48 Å, 1 S at 1.63 Å, 4 K at 2.79–3.37 Å
Volume 116.8 Å³ per formula unit, formation energy -1007 kJ/mol

### RbSmCl4O4
Space group P2_1 (No. 4), 20 atoms in the conventional cell
Cell: a = 7.533 Å, b = 6.577 Å, c = 8.586 Å, β = 90.23 °
Rb ×2 at 0.7484 0.9998 0.0958; neighbours 8 O at 2.79–3.64 Å, 6 Cl at 3.21–3.71 Å
Sm ×2 at 0.2500 0.9999 0.5338; neighbours 2 O at 2.25 Å, 8 Cl at 2.83–3.43 Å
Cl ×2 at 0.6099 0.7872 0.7166; neighbours 1 O at 1.66 Å, 2 Sm at 3.05–3.43 Å, 2 Rb at 3.67–3.69 Å
Cl ×2 at 0.8916 0.2128 0.7163; neighbours 1 O at 1.66 Å, 2 Sm at 3.05–3.43 Å, 2 Rb at 3.67–3.71 Å
Cl ×2 at 0.4977 0.7795 0.3457; neighbours 2 Sm at 2.84–2.87 Å, 1 Rb at 3.21 Å
Cl ×2 at 0.0009 0.2205 0.3457; neighbours 2 Sm at 2.83–2.87 Å, 1 Rb at 3.21 Å
O ×2 at 0.6771 0.4707 0.9942; neighbours 1 O at 1.21 Å, 3 Rb at 3.26–3.63 Å
O ×2 at 0.8286 0.5296 0.9931; neighbours 1 O at 1.21 Å, 3 Rb at 3.27–3.64 Å
O ×2 at 0.3899 0.7987 0.7073; neighbours 1 Cl at 1.66 Å, 1 Sm at 2.25 Å, 1 Rb at 2.80 Å
O ×2 at 0.1115 0.2015 0.7071; neighbours 1 Cl at 1.66 Å, 1 Sm at 2.25 Å, 1 Rb at 2.79 Å
Volume 212.7 Å³ per formula unit, formation energy -1334 kJ/mol

### Li3MnV3O8
Space group R-3 (No. 148), 45 atoms in the conventional cell
Cell: a = 5.815 Å, c = 14.298 Å
Li ×9 at 0.5000 0.5000 0.5000; neighbours 6 O at 2.08–2.14 Å
Mn ×3 at 0.0000 0.0000 0.5000; neighbours 6 O at 1.91 Å
V ×9 at 0.3333 0.1667 0.6667; neighbours 6 O at 1.98–2.05 Å
O ×6 at 0.6667 0.3333 0.5909; neighbours 3 V at 2.00 Å, 3 Li at 2.12 Å
O ×18 at 0.1586 0.3012 0.5810; neighbours 1 Mn at 1.91 Å, 2 V at 1.98–2.05 Å, 2 Li at 2.08–2.14 Å
Volume 139.6 Å³ per formula unit, formation energy -3479 kJ/mol

### Cu10Mn2Fe3Sn5S20
Space group I222 (No. 23), 80 atoms in the conventional cell
Cell: a = 5.462 Å, b = 10.702 Å, c = 27.326 Å
Mn ×4 at 0.5000 0.0000 0.7000; neighbours 4 S at 2.42 Å
Fe ×4 at 0.0000 0.5000 0.4006; neighbours 4 S at 2.35 Å
Fe ×2 at 0.5000 0.0000 0.5000; neighbours 4 S at 2.34 Å
Cu ×8 at 0.4982 0.2511 0.4008; neighbours 4 S at 2.31 Å
Cu ×8 at 0.0014 0.7496 0.6992; neighbours 4 S at 2.31 Å
Cu ×4 at 0.0000 0.7491 0.5000; neighbours 4 S at 2.31 Å
Sn ×4 at 0.0000 0.0000 0.8011; neighbours 4 S at 2.41 Å
Sn ×4 at 0.0000 0.0000 0.5986; neighbours 4 S at 2.40 Å
Sn ×2 at 0.5000 0.5000 0.5000; neighbours 4 S at 2.41 Å
S ×8 at 0.2513 0.6336 0.8511; neighbours 2 Cu at 2.31 Å, 1 Sn at 2.40 Å, 1 Mn at 2.42 Å
S ×8 at 0.2451 0.6302 0.4493; neighbours 2 Cu at 2.31 Å, 1 Fe at 2.35 Å, 1 Sn at 2.41 Å
S ×8 at 0.7443 0.1310 0.5484; neighbours 2 Cu at 2.31 Å, 1 Fe at 2.34 Å, 1 Sn at 2.41 Å
S ×8 at 0.2444 0.6303 0.6483; neighbours 2 Cu at 2.31 Å, 1 Fe at 2.35 Å, 1 Sn at 2.41 Å
S ×8 at 0.7530 0.1341 0.7506; neighbours 2 Cu at 2.31 Å, 1 Sn at 2.41 Å, 1 Mn at 2.43 Å
Volume 798.6 Å³ per formula unit, formation energy -2185 kJ/mol

### Li5CuP2O8
Space group Pc (No. 7), 32 atoms in the conventional cell
Cell: a = 6.069 Å, b = 4.986 Å, c = 10.576 Å, β = 90.55 °
Li ×2 at 0.9978 0.4523 0.3369; neighbours 4 O at 1.95–1.99 Å
Li ×2 at 0.2521 0.9437 0.9248; neighbours 4 O at 1.90–1.99 Å
Li ×2 at 0.7494 0.5421 0.0746; neighbours 4 O at 1.95–2.01 Å
Li ×2 at 0.5021 0.4492 0.3353; neighbours 4 O at 1.94–2.01 Å
Li ×2 at 0.4967 0.9397 0.1641; neighbours 4 O at 1.90–1.99 Å
Cu ×2 at 0.0052 0.0508 0.6716; neighbours 4 O at 2.00–2.15 Å
P ×2 at 0.7436 0.0511 0.9121; neighbours 4 O at 1.53 Å
P ×2 at 0.2548 0.4388 0.0861; neighbours 4 O at 1.54 Å
O ×2 at 0.7337 0.9414 0.0474; neighbours 1 P at 1.53 Å, 2 Li at 1.90–2.01 Å, 1 Cu at 2.10 Å
O ×2 at 0.0434 0.4779 0.6562; neighbours 1 P at 1.55 Å, 2 Li at 1.96 Å, 1 Cu at 2.15 Å
O ×2 at 0.9558 0.0580 0.3511; neighbours 1 P at 1.54 Å, 2 Li at 1.95–1.99 Å, 1 Cu at 2.00 Å
O ×2 at 0.2529 0.5492 0.9505; neighbours 1 P at 1.54 Å, 3 Li at 1.95–1.99 Å
O ×2 at 0.7491 0.3603 0.9118; neighbours 1 P at 1.54 Å, 3 Li at 1.94 Å
O ×2 at 0.5408 0.0483 0.3373; neighbours 1 P at 1.54 Å, 3 Li at 1.93–2.01 Å
O ×2 at 0.4578 0.5435 0.1592; neighbours 1 P at 1.54 Å, 3 Li at 1.94–1.99 Å
O ×2 at 0.2647 0.1299 0.0809; neighbours 1 P at 1.54 Å, 2 Li at 1.90 Å, 1 Cu at 2.06 Å
Volume 160.0 Å³ per formula unit, formation energy -3831 kJ/mol